## Median bond lengths in relaxed crystals (calculated)

- Gd(III)–Cl: neighbours 6, average length, median 2.64 Å, average length, middle 80% 2.63–2.67 Å, crystals 17, example Rb2KGdCl6
- Gd(III)–Cl: neighbours 7, average length, median 2.74 Å, average length, middle 80% 2.70–2.76 Å, crystals 8, example K2GdCl5

---

bond    neighbours  average length, median (Å)  average length, middle 80% (Å)  crystals  example
W(V)–O  4           1.81                        1.78–1.90                       6         Cs4MgW2O8
W(V)–O  6           1.96                        1.93–1.99                       49        Ba2GdWO6

---

bond,neighbours,"average length, median (Å)","average length, middle 80% (Å)",crystals,example
U(IV)–O,5,2.18,2.17–2.19,4,K2U2O5
U(IV)–O,6,2.24,2.22–2.28,13,UP2O7
U(IV)–O,8,2.34,2.33–2.36,15,ZrU9O20

---

| bond | neighbours | average length, median (Å) | average length, middle 80% (Å) | crystals | example |
| --- | --- | --- | --- | --- | --- |
| Ho(III)–Cl | 6 | 2.60 | 2.60–2.63 | 13 | Cs8Na4Y3HoCl24 |
| Ho(III)–Cl | 7 | 2.70 | 2.66–2.72 | 6 | RbHo2Cl7 |